Crystal structures (computed, machine-learned potential, ±0.04 eV/atom)

### NaBaEuWO6
Space group Pnnn (No. 48), 40 atoms in the conventional cell, origin choice 2
Cell: a = 8.259 Å, b = 8.298 Å, c = 8.302 Å
Ba ×2 at 0.7500 0.7500 0.7500; neighbours 12 O at 2.81–3.07 Å
Ba ×2 at 0.2500 0.7500 0.2500; neighbours 12 O at 2.67–3.32 Å
Na ×2 at 0.2500 0.2500 0.7500; neighbours 8 O at 2.57–3.02 Å
Na ×2 at 0.7500 0.2500 0.2500; neighbours 4 O at 2.55 Å
Eu ×4 at 0.5000 0.5000 0.5000; neighbours 6 O at 2.26–2.30 Å
W ×4 at 0.0000 0.0000 0.0000; neighbours 6 O at 1.92 Å
O ×8 at 0.9710 0.0158 0.7706; neighbours 1 W at 1.92 Å, 1 Eu at 2.26 Å, 2 Ba at 2.67–2.87 Å, 1 Na at 3.02 Å
O ×8 at 0.7729 0.9543 0.0187; neighbours 1 W at 1.92 Å, 1 Eu at 2.29 Å, 1 Na at 2.57 Å, 2 Ba at 2.81–3.32 Å
O ×8 at 0.0430 0.7728 0.9769; neighbours 1 W at 1.93 Å, 1 Eu at 2.30 Å, 1 Na at 2.55 Å, 2 Ba at 2.85–3.07 Å
Volume 142.2 Å³ per formula unit, formation energy -2.803 eV/atom

---

### Cs2Hg2USe5
Space group P2/c (No. 13), 20 atoms in the conventional cell
Cell: a = 10.184 Å, b = 4.265 Å, c = 16.520 Å, β = 115.43 °
Cs ×4 at 0.7282 0.6807 0.4452; neighbours 8 Se at 3.51–4.18 Å
U ×2 at 0.0000 0.7983 0.2500; neighbours 6 Se at 2.85–2.87 Å
Hg ×4 at 0.6675 0.3789 0.2015; neighbours 4 Se at 2.51–2.89 Å
Se ×4 at 0.2909 0.8255 0.3862; neighbours 2 Hg at 2.54–2.89 Å, 1 U at 2.85 Å, 3 Cs at 3.56–4.18 Å
Se ×4 at 0.9438 0.7009 0.8467; neighbours 1 Hg at 2.83 Å, 2 U at 2.86 Å, 3 Cs at 3.62–4.18 Å
Se ×2 at 0.5000 0.0832 0.2500; neighbours 2 Hg at 2.51 Å, 4 Cs at 3.51–3.98 Å
Volume 324.0 Å³ per formula unit, formation energy -1.110 eV/atom

---

### BaMgPrMn2O6
Space group Cm (No. 8), 22 atoms in the conventional cell
Cell: a = 5.491 Å, b = 5.479 Å, c = 10.000 Å, β = 104.88 °
Ba ×2 at 0.1774 0.0000 0.4597; neighbours 12 O at 2.74–3.27 Å
Pr ×2 at 0.0174 0.0000 0.0684; neighbours 8 O at 2.40–3.18 Å
Mg ×2 at 0.7784 0.0000 0.6749; neighbours 5 O at 1.99–2.02 Å
Mn ×2 at 0.5828 0.0000 0.2514; neighbours 6 O at 1.95–2.37 Å
Mn ×2 at 0.3388 0.0000 0.7990; neighbours 5 O at 2.02–2.05 Å
O ×2 at 0.4208 0.0000 0.0080; neighbours 2 Mn at 2.02–2.37 Å, 4 Pr at 2.44–3.18 Å
O ×4 at 0.3207 0.7466 0.2233; neighbours 2 Mn at 1.95–1.97 Å, 2 Pr at 2.40–2.50 Å, 2 Ba at 2.98–3.02 Å
O ×4 at 0.5557 0.2506 0.7322; neighbours 2 Mg at 2.02 Å, 2 Mn at 2.04 Å, 2 Ba at 3.27 Å
O ×2 at 0.6815 0.0000 0.4693; neighbours 1 Mg at 1.99 Å, 1 Mn at 2.11 Å, 4 Ba at 2.74 Å
Volume 145.4 Å³ per formula unit, formation energy -2.725 eV/atom

---

### CuGd3SiS7
Space group P6_3 (No. 173), 24 atoms in the conventional cell
Cell: a = 9.918 Å, c = 5.629 Å
Gd ×6 at 0.2312 0.3571 0.2513; neighbours 8 S at 2.78–3.03 Å
Cu ×2 at 0.0000 0.0000 0.2828; neighbours 3 S at 2.25 Å
Si ×2 at 0.6667 0.3333 0.1638; neighbours 4 S at 2.09–2.13 Å
S ×2 at 0.6667 0.3333 0.5350; neighbours 1 Si at 2.09 Å, 3 Gd at 2.97 Å
S ×6 at 0.1080 0.5223 0.5165; neighbours 1 Si at 2.13 Å, 3 Gd at 2.79–2.96 Å
S ×6 at 0.1669 0.2576 0.7669; neighbours 1 Cu at 2.25 Å, 4 Gd at 2.78–3.03 Å
Volume 239.7 Å³ per formula unit, formation energy -1.803 eV/atom
Same arrangement of atoms: CuCe3SiS7, CuLa3GeSe7, AgPr3GeS7, CuSm3SiS7